# Relaxed crystal structures (computed, from a machine-learned potential, ±1.2 kcal/mol per atom)

### BaFe3Si4SO11
Space group Pnnm (No. 58), 80 atoms in the conventional cell
Cell: a = 5.258 Å, b = 19.463 Å, c = 9.086 Å
Ba ×4 at 0.1670 0.2542 0.5000; neighbours 13 O at 2.91–3.54 Å, 1 S at 3.18 Å
Fe ×4 at 0.5000 0.5000 0.1479; neighbours 4 O at 2.11–2.20 Å, 2 S at 2.39 Å
Fe ×4 at 0.5000 0.0000 0.1343; neighbours 6 O at 2.01–2.25 Å, 1 Fe at 2.44 Å
Fe ×2 at 0.5000 0.5000 0.5000; neighbours 6 O at 2.05–2.12 Å
Fe ×2 at 0.5000 0.0000 0.5000; neighbours 4 O at 2.12 Å, 2 S at 2.48 Å
Si ×8 at 0.6659 0.1390 0.3332; neighbours 4 O at 1.58–1.67 Å
Si ×8 at 0.6665 0.3612 0.3312; neighbours 4 O at 1.57–1.66 Å
S ×4 at 0.1701 0.0909 0.5000; neighbours 3 Fe at 2.39–2.48 Å, 1 Ba at 3.18 Å
O ×4 at 0.6687 0.1750 0.5000; neighbours 2 Si at 1.67 Å, 2 Ba at 3.04–3.06 Å
O ×8 at 0.6642 0.0579 0.3261; neighbours 1 Si at 1.58 Å, 3 Fe at 2.11–2.25 Å
O ×8 at 0.9105 0.1743 0.2437; neighbours 2 Si at 1.66 Å, 2 Ba at 2.91–3.11 Å
O ×8 at 0.6717 0.4418 0.3299; neighbours 1 Si at 1.57 Å, 3 Fe at 2.09–2.20 Å
O ×4 at 0.6693 0.3280 0.5000; neighbours 2 Si at 1.66 Å, 2 Ba at 2.99–3.01 Å
O ×4 at 0.8102 0.5641 0.5000; neighbours 3 Fe at 2.01–2.05 Å, 1 Ba at 3.54 Å
O ×8 at 0.9215 0.3250 0.2553; neighbours 2 Si at 1.66 Å, 2 Ba at 2.92–3.09 Å
Volume 232.5 Å³ per formula unit, formation energy -1177 kcal/mol

### KIO2
Space group I-42d (No. 122), 32 atoms in the conventional cell
Cell: a = 7.028 Å, c = 12.947 Å
K ×8 at 0.4430 0.7500 0.6250; neighbours 6 O at 2.72–2.78 Å
I ×8 at 0.0486 0.2500 0.6250; neighbours 2 O at 1.88 Å
O ×16 at 0.2196 0.0577 0.6642; neighbours 1 I at 1.88 Å, 3 K at 2.72–2.78 Å
Volume 79.9 Å³ per formula unit, formation energy -86 kcal/mol

### CeHfO4
Space group I4_1/a (No. 88), 24 atoms in the conventional cell, origin choice 2
Cell: a = 5.236 Å, c = 10.630 Å
Ce ×4 at 0.5000 0.7500 0.6250; neighbours 8 O at 2.28–2.36 Å
Hf ×4 at 0.0000 0.7500 0.3750; neighbours 8 O at 2.05–2.46 Å
O ×16 at 0.7769 0.4917 0.7303; neighbours 2 Hf at 2.05–2.46 Å, 2 Ce at 2.28–2.36 Å
Volume 72.9 Å³ per formula unit, formation energy -522 kcal/mol

### Mg14ZrAl
Space group P-6m2 (No. 187), 16 atoms in the conventional cell
Cell: a = 6.345 Å, c = 10.120 Å
Mg ×3 at 0.9960 0.4980 0.0000; neighbours 10 Mg at 3.13–3.21 Å, 2 Al at 3.17 Å
Mg ×3 at 0.0081 0.5041 0.5000; neighbours 10 Mg at 3.09–3.25 Å, 2 Zr at 3.17 Å
Mg ×6 at 0.1616 0.8384 0.2475; neighbours 1 Al at 3.07 Å, 10 Mg at 3.08–3.27 Å, 1 Zr at 3.11 Å
Mg ×2 at 0.6667 0.3333 0.2576; neighbours 12 Mg at 3.09–3.17 Å
Zr ×1 at 0.0000 0.0000 0.5000; neighbours 12 Mg at 3.11–3.17 Å
Al ×1 at 0.0000 0.0000 0.0000; neighbours 12 Mg at 3.07–3.17 Å
Volume 352.9 Å³ per formula unit, formation energy 7 kcal/mol

### CaFeGe4O12
Space group Pm (No. 6), 18 atoms in the conventional cell
Cell: a = 5.075 Å, b = 7.359 Å, c = 5.330 Å, β = 101.52 °
Ca ×1 at 0.4094 0.5000 0.4546; neighbours 10 O at 2.33–3.14 Å
Fe ×1 at 0.0888 0.0000 0.0929; neighbours 6 O at 1.93–2.10 Å
Ge ×2 at 0.9529 0.7748 0.5620; neighbours 5 O at 1.76–2.03 Å
Ge ×2 at 0.5246 0.2553 0.9720; neighbours 6 O at 1.84–1.99 Å
O ×2 at 0.3061 0.7691 0.6541; neighbours 2 Ge at 1.76–1.84 Å, 1 Ca at 2.36 Å
O ×2 at 0.6963 0.7034 0.3091; neighbours 2 Ge at 1.76–1.86 Å, 1 Ca at 2.33 Å
O ×2 at 0.8383 0.8174 0.8532; neighbours 2 Ge at 1.79–1.90 Å, 1 Fe at 2.10 Å
O ×2 at 0.2172 0.7300 0.1510; neighbours 1 Ge at 1.99 Å, 1 Fe at 2.09 Å, 1 Ca at 2.41 Å
O ×1 at 0.9612 0.0000 0.4130; neighbours 2 Ge at 1.84 Å, 1 Fe at 1.94 Å
O ×1 at 0.9699 0.5000 0.5894; neighbours 2 Ge at 2.03 Å, 2 Ca at 2.48–2.79 Å
O ×1 at 0.4529 0.0000 0.0373; neighbours 1 Fe at 1.93 Å, 2 Ge at 1.96 Å
O ×1 at 0.5385 0.5000 0.9015; neighbours 2 Ge at 1.84 Å, 2 Ca at 2.34–3.14 Å
Volume 195.1 Å³ per formula unit, formation energy -662 kcal/mol

### NaBaZr2F11
Space group I4_1/a (No. 88), 120 atoms in the conventional cell, origin choice 2
Cell: a = 8.181 Å, c = 23.476 Å
Ba ×8 at 0.0000 0.2500 0.7135; neighbours 10 F at 2.66–2.78 Å
Na ×8 at 0.5000 0.2500 0.4900; neighbours 6 F at 2.22–2.37 Å
Zr ×16 at 0.7857 0.1104 0.3753; neighbours 8 F at 2.01–2.21 Å
F ×16 at 0.9277 0.9620 0.8237; neighbours 2 Zr at 2.19 Å, 1 Na at 2.37 Å
F ×16 at 0.8865 0.0610 0.4533; neighbours 1 Zr at 2.05 Å, 2 Ba at 2.66–2.72 Å
F ×16 at 0.1113 0.9322 0.7016; neighbours 1 Zr at 2.02 Å, 1 Na at 2.22 Å, 1 Ba at 2.77 Å
F ×16 at 0.5693 0.0461 0.4239; neighbours 2 Zr at 2.17 Å, 1 Na at 2.35 Å
F ×16 at 0.1919 0.1342 0.6247; neighbours 1 Zr at 2.01 Å, 2 Ba at 2.77 Å
F ×8 at 0.0000 0.2500 0.8732; neighbours 2 Zr at 2.09 Å
Volume 196.4 Å³ per formula unit, formation energy -1371 kcal/mol

### Na2UF8
Space group I4/mmm (No. 139), 22 atoms in the conventional cell
Cell: a = 5.458 Å, c = 10.453 Å
Na ×4 at 0.0000 0.5000 0.2500; neighbours 8 F at 2.39 Å
U ×2 at 0.0000 0.0000 0.0000; neighbours 8 F at 2.10 Å
F ×16 at 0.7213 0.7213 0.3826; neighbours 1 U at 2.10 Å, 2 Na at 2.39 Å
Volume 155.7 Å³ per formula unit, formation energy -816 kcal/mol

### NaCu3O4
Space group Pm-3n (No. 223), 16 atoms in the conventional cell
Cell: a = 5.407 Å
Na ×2 at 0.5000 0.5000 0.5000; neighbours 8 O at 2.34 Å
Cu ×6 at 0.5000 0.0000 0.7500; neighbours 4 O at 1.91 Å
O ×8 at 0.7500 0.7500 0.7500; neighbours 3 Cu at 1.91 Å, 2 Na at 2.34 Å
Volume 79.0 Å³ per formula unit, formation energy -168 kcal/mol